Relaxed crystal structure (computed, ±0.05 eV/atom)

### Ir3Sn7
Space group Im-3m (No. 229), 40 atoms in the conventional cell
Cell: a = 9.340 Å
Sn ×16; neighbours 3 Ir at 2.74 Å, 4 Sn at 2.75–3.08 Å
Sn ×12; neighbours 4 Ir at 2.76 Å, 4 Sn at 3.30 Å
Ir ×12; neighbours 8 Sn at 2.74–2.76 Å, 1 Ir at 2.94 Å
Volume 203.7 Å³ per formula unit, formation energy -0.328 eV/atom